Relaxed crystal structures (computed, machine-learned potential, ±0.05 eV per atom)

### KCoCu3Se4
Space group P-43m (No. 215), 9 atoms in the conventional cell
Cell: a = 5.961 Å
K ×1; neighbours 4 Se at 2.90 Å
Co ×1; neighbours 4 Se at 2.26 Å
Cu ×3; neighbours 4 Se at 2.49 Å
Se ×4; neighbours 1 Co at 2.26 Å, 3 Cu at 2.49 Å, 1 K at 2.90 Å
Volume 211.8 Å³ per formula unit, formation energy -2.75 eV per formula unit

---

### Dy2Te3
Space group Fddd (No. 70), 80 atoms in the conventional cell
Cell: a = 8.653 Å, b = 12.192 Å, c = 25.897 Å
Dy ×16; neighbours 6 Te at 3.05 Å, 8 Dy at 4.30–4.34 Å
Dy ×16; neighbours 6 Te at 3.04–3.06 Å, 7 Dy at 4.30–4.34 Å
Te ×16; neighbours 4 Dy at 3.05–3.06 Å
Te ×32; neighbours 4 Dy at 3.04–3.06 Å
Volume 170.8 Å³ per formula unit, formation energy -8.27 eV per formula unit

---

### La4Pb2Bi
Space group I-42d (No. 122), 28 atoms in the conventional cell
Cell: a = 9.773 Å, c = 9.749 Å
La ×16; neighbours 4 Pb at 3.23–3.53 Å, 2 Bi at 3.26–3.53 Å, 11 La at 3.74–4.67 Å
Bi ×4; neighbours 8 La at 3.26–3.53 Å
Pb ×8; neighbours 8 La at 3.23–3.53 Å
Volume 232.8 Å³ per formula unit, formation energy -6.46 eV per formula unit

---

### K2Ag9Al11Si13O48
Space group P1 (No. 1), 83 atoms in the conventional cell
Cell: a = 12.049 Å, b = 12.165 Å, c = 12.783 Å, α = 89.95 °, β = 89.47 °, γ = 89.99 °
K: neighbours 4 to 12 O at 2.62–3.34 Å, 0 to 3 Si at 2.89–2.92 Å
Al: neighbours 4 O at 1.66–1.81 Å
Si: neighbours 4 O at 1.56–1.68 Å, 0 to 1 K at 2.89–2.92 Å
Ag: neighbours 3 to 4 O at 2.22–2.73 Å
O: neighbours 0 to 2 Si at 1.56–1.68 Å, 0 to 2 Ag at 2.22–2.73 Å, 0 to 2 Al at 1.66–1.81 Å, 0 to 2 K at 2.62–3.34 Å
Volume 1873.7 Å³ per formula unit, formation energy -219.39 eV per formula unit

Relaxed crystal structures (±1.2 kcal/mol per atom)

### LiAl2
Space group Fd-3m (No. 227), 48 atoms in the conventional cell, origin choice 2
Cell: a = 9.586 Å
Li ×16 at 0.0000 0.5000 0.5000
Al ×32 at 0.2745 0.7745 0.7745
Volume 55.1 Å³ per formula unit, formation energy 18 kcal/mol

---

### CuCO3
Space group P-6 (No. 174), 15 atoms in the conventional cell
Cell: a = 7.687 Å, c = 3.328 Å
Cu ×3 at 0.9923 0.3612 0.0000
C ×1 at 0.3333 0.6667 0.5000
C ×1 at 0.0000 0.0000 0.0000
C ×1 at 0.6667 0.3333 0.0000
O ×3 at 0.0938 0.9017 0.0000
O ×3 at 0.1473 0.5286 0.5000
O ×3 at 0.4989 0.3296 0.0000
Volume 56.8 Å³ per formula unit, formation energy -126 kcal/mol

---

### Pr3Ni8Al
Space group P6_3/mmc (No. 194), 24 atoms in the conventional cell
Cell: a = 5.130 Å, c = 16.221 Å
Pr ×4 at 0.3333 0.6667 0.9536
Pr ×2 at 0.3333 0.6667 0.7500
Al ×2 at 0.0000 0.0000 0.5000
Ni ×12 at 0.1676 0.8324 0.3731
Ni ×2 at 0.3333 0.6667 0.2500
Ni ×2 at 0.0000 0.0000 0.2500
Volume 184.8 Å³ per formula unit, formation energy -103 kcal/mol

---

### Ba2YBr7
Space group P2_1 (No. 4), 40 atoms in the conventional cell
Cell: a = 7.380 Å, b = 14.228 Å, c = 13.102 Å, β = 97.93 °
Ba ×2 at 0.2649 0.5344 0.2253
Ba ×2 at 0.2626 0.1304 0.3666
Ba ×2 at 0.2383 0.7857 0.8681
Ba ×2 at 0.1814 0.3646 0.7739
Y ×2 at 0.3567 0.8467 0.4491
Y ×2 at 0.2950 0.0766 0.9590
Br ×2 at 0.4799 0.7100 0.1163
Br ×2 at 0.4346 0.4376 0.0146
Br ×2 at 0.4469 0.5028 0.4689
Br ×2 at 0.3915 0.1658 0.1412
Br ×2 at 0.3378 0.2446 0.5862
Br ×2 at 0.3513 0.7542 0.6315
Br ×2 at 0.3860 0.9299 0.2580
Br ×2 at 0.2570 0.0087 0.7577
Br ×2 at 0.1272 0.3339 0.2846
Br ×2 at 0.0972 0.5831 0.7957
Br ×2 at 0.1242 0.7096 0.3523
Br ×2 at 0.9951 0.7005 0.0776
Br ×2 at 0.0389 0.9510 0.4498
Br ×2 at 0.9605 0.4431 0.0087
Volume 340.7 Å³ per formula unit, formation energy -550 kcal/mol

---

### Ba2NdSbO6
Space group Pn-3 (No. 201), 40 atoms in the conventional cell, origin choice 2
Cell: a = 8.525 Å
Ba ×2 at 0.2500 0.2500 0.2500
Ba ×6 at 0.7500 0.7500 0.2500
Nd ×4 at 0.5000 0.5000 0.5000
Sb ×4 at 0.0000 0.0000 0.0000
O ×24 at 0.9910 0.0093 0.2320
Volume 154.9 Å³ per formula unit, formation energy -687 kcal/mol

---

### Rb3AlBr6
Space group Fm-3m (No. 225), 40 atoms in the conventional cell
Cell: a = 11.217 Å
Rb ×8 at 0.2500 0.7500 0.2500
Rb ×4 at 0.5000 0.5000 0.5000
Al ×4 at 0.0000 0.0000 0.0000
Br ×24 at 0.2208 0.5000 0.5000
Volume 352.9 Å³ per formula unit, formation energy -392 kcal/mol

---

### SnN2Br6
Space group P-1 (No. 2), 9 atoms in the conventional cell
Cell: a = 5.709 Å, b = 7.025 Å, c = 8.118 Å, α = 107.63 °, β = 90.20 °, γ = 113.95 °
Sn ×1 at 0.0000 0.0000 0.0000
Br ×2 at 0.7538 0.0235 0.7292
Br ×2 at 0.2036 0.4068 0.1270
Br ×2 at 0.2670 0.0236 0.7293
N ×2 at 0.2323 0.4652 0.5955
Volume 280.6 Å³ per formula unit, formation energy 178 kcal/mol

---

### VS2
Space group P1 (No. 1), 3 atoms in the conventional cell
Cell: a = 2.932 Å, b = 3.157 Å, c = 19.393 Å, α = 92.91 °, β = 90.16 °, γ = 90.03 °
V ×1 at 0.4998 0.3299 0.4890
S ×1 at 0.9987 0.8123 0.4328
S ×1 at 0.0015 0.3578 0.5783
Volume 179.3 Å³ per formula unit, formation energy -43 kcal/mol